Relaxed crystal structure (computed, ±0.03 eV/atom)

### Na2NiFeF7
Space group Imm2 (No. 44), 44 atoms in the conventional cell
Cell: a = 7.164 Å, b = 10.228 Å, c = 7.422 Å
Na ×4 at 0.2508 0.0000 0.4885
Na ×4 at 0.0000 0.2453 0.7497
Fe ×4 at 0.5000 0.2497 0.7479
Ni ×4 at 0.2505 0.0000 0.9984
F ×8 at 0.1991 0.1339 0.1843
F ×4 at 0.0000 0.1585 0.4781
F ×2 at 0.5000 0.0000 0.1011
F ×8 at 0.3010 0.1342 0.8131
F ×4 at 0.5000 0.8407 0.5168
F ×2 at 0.0000 0.0000 0.8966
Volume 136.0 Å³ per formula unit, formation energy -2.694 eV/atom